## Isostructural TiG3, G = Ni, Pd and Pt, P6_3/mmc (No. 194) (calculated, ±5 kJ/mol per atom)

compound	a (Å)	c (Å)	volume per formula unit (Å³)	energy of formation (kJ/mol)
TiNi3	5.087	8.286	46.4	−177
TiPd3	5.473	8.930	57.9	−262
TiPt3	5.507	9.006	59.1	−327

* * *

## Relaxed crystal structures (±0.7 kcal/mol per atom)

TiN2F5
Space group P2_12_12_1 (No. 19), 32 atoms in the conventional cell
Cell: a = 6.855 Å, b = 7.466 Å, c = 11.157 Å
Ti ×4 at 0.5041 0.5146 0.7498; neighbours 5 F at 1.74–1.95 Å
N ×4 at 0.4679 0.6958 0.3968; neighbours 1 F at 1.33 Å
N ×4 at 0.4655 0.7305 0.0825
F ×4 at 0.6767 0.1267 0.0391; neighbours 1 N at 1.33 Å
F ×4 at 0.1527 0.9998 0.3764; neighbours 1 Ti at 1.74 Å
F ×4 at 0.0742 0.7342 0.2303; neighbours 2 Ti at 1.95 Å
F ×4 at 0.6039 0.4647 0.8893; neighbours 1 Ti at 1.74 Å
F ×4 at 0.2607 0.5802 0.7363; neighbours 1 Ti at 1.75 Å
Volume 142.8 Å³ per formula unit, formation energy -222 kcal/mol

Mg2Co3TiS8
Space group R-3m (No. 166), 42 atoms in the conventional cell
Cell: a = 7.021 Å, c = 17.043 Å
Mg ×6 at 0.0000 0.0000 0.8750; neighbours 4 S at 2.39–2.42 Å
Ti ×3 at 0.0000 0.0000 0.5000; neighbours 6 S at 2.43 Å
Co ×9 at 0.8333 0.1667 0.6667; neighbours 6 S at 2.30–2.32 Å
S ×18 at 0.8172 0.1828 0.9269; neighbours 2 Co at 2.30 Å, 1 Mg at 2.39 Å, 1 Ti at 2.43 Å
S ×6 at 0.6667 0.3333 0.6002; neighbours 3 Co at 2.32 Å, 1 Mg at 2.42 Å
Volume 242.5 Å³ per formula unit, formation energy -303 kcal/mol
Same arrangement of atoms: Mg2MnFe3S8, Mg2YCr3S8, Mg2Co3WS8, Li2Co3SbO8

* * *

## Isostructural Ti3T, T = Si, Ge and Sn, Fm-3m (No. 225) (±5 kJ/mol per atom)

compound  a (Å)  volume per formula unit (Å³)  energy of formation (kJ/mol)
Ti3Si     6.266  61.5                          -106
Ti3Ge     6.327  63.3                          -101
Ti3Sn     6.559  70.6                          -88

* * *

## Relaxed crystal structure (±0.7 kcal/mol per atom)

NiAl2Ti3O
Space group Fd-3m (No. 227), 112 atoms in the conventional cell
Cell: a = 11.331 Å
Ti ×48; neighbours 2 O at 2.12 Å, 4 Al at 2.68–2.94 Å, 2 Ni at 2.93 Å
Al ×32; neighbours 3 Ni at 2.45 Å, 3 Al at 2.66 Å, 6 Ti at 2.68–2.94 Å
Ni ×16; neighbours 6 Al at 2.45 Å, 6 Ti at 2.93 Å
O ×16; neighbours 6 Ti at 2.12 Å
Volume 90.9 Å³ per formula unit, formation energy -197 kcal/mol

* * *

## Mg16TiAl12 polymorphs (±19 kJ/mol)

A) R3m, 565.3 Å³ per formula unit, energy above the lowest 11.3 kJ/mol
   Mg: 3 to 8 Mg at 3.02–3.52 Å, 5 to 12 Al at 2.82–3.24 Å, 0 to 1 Ti at 2.99–3.56 Å
   Ti: 7 Mg at 2.99–3.56 Å, 9 Al at 3.08–3.25 Å
   Al: 3 Al at 2.65–2.77 Å, 7 to 8 Mg at 2.82–3.24 Å, 0 to 1 Ti at 3.08–3.25 Å

B) I-43m, 565.1 Å³ per formula unit, energy above the lowest 0.0 kJ/mol
   Mg: 6 to 8 Mg at 3.04–3.52 Å, 5 to 6 Al at 2.88–3.15 Å, 0 to 1 Ti at 3.09 Å
   Ti: 4 Mg at 3.09 Å, 12 Al at 3.15 Å
   Al: 3 Al at 2.64–2.72 Å, 7 Mg at 2.88–3.15 Å, 1 Ti at 3.15 Å

* * *

## TiCo2Al polymorphs (±0.6 kcal/mol)

A) Fm-3m, 49.4 Å³ per formula unit, relative energy 0.0 kcal/mol; a = 5.825 Å
   Ti (0.000, 0.000, 0.000): 8 Co at 2.52 Å, 6 Al at 2.91 Å
   Al (0.000, 0.500, 0.000): 8 Co at 2.52 Å, 6 Ti at 2.91 Å
   Co (0.750, 0.750, 0.750): 4 Al at 2.52 Å, 4 Ti at 2.52 Å, 6 Co at 2.91 Å

B) P4/mmm, 49.8 Å³ per formula unit, relative energy 8.1 kcal/mol; a = 2.955 Å, c = 5.704 Å
   Ti (0.000, 0.000, 0.500): 8 Co at 2.53 Å, 2 Al at 2.85 Å, 4 Ti at 2.95 Å
   Al (0.000, 0.000, 0.000): 8 Co at 2.53 Å, 2 Ti at 2.85 Å, 4 Al at 2.95 Å
   Co (0.500, 0.500, 0.250): 4 Al at 2.53 Å, 4 Ti at 2.53 Å, 6 Co at 2.85–2.95 Å